Relaxed crystal structures (calculated, ±0.7 kcal/mol per atom)

Li3Mn3TiO8
Space group P-1 (No. 2), 15 atoms in the conventional cell
Cell: a = 5.759 Å, b = 5.852 Å, c = 5.900 Å, α = 118.20 °, β = 118.18 °, γ = 91.90 °
Li ×1 at 0.5000 0.0000 0.5000
Li ×1 at 0.0000 0.0000 0.5000
Li ×1 at 0.0000 0.5000 0.0000
Ti ×1 at 0.0000 0.0000 0.0000
Mn ×1 at 0.0000 0.5000 0.5000
Mn ×1 at 0.5000 0.5000 0.5000
Mn ×1 at 0.5000 0.0000 0.0000
O ×2 at 0.7539 0.2874 0.5123
O ×2 at 0.7526 0.7899 0.0175
O ×2 at 0.2248 0.7546 0.9610
O ×2 at 0.2503 0.2278 0.4499
Volume 145.8 Å³ per formula unit, formation energy -816 kcal/mol

---

Li6Fe2C4PO16
Space group C2/c (No. 15), 116 atoms in the conventional cell
Cell: a = 13.273 Å, b = 12.917 Å, c = 9.394 Å, β = 134.77 °
Li ×4 at 0.5000 0.4271 0.7500
Li ×8 at 0.2697 0.6336 0.7198
Li ×8 at 0.2927 0.6056 0.3181
Li ×4 at 0.0000 0.6809 0.2500
Fe ×4 at 0.2500 0.7500 0.0000
Fe ×4 at 0.0000 0.5000 0.5000
P ×4 at 0.0000 0.8778 0.2500
C ×8 at 0.0057 0.7247 0.5654
C ×8 at 0.1911 0.5245 0.9366
O ×8 at 0.9374 0.9501 0.0738
O ×8 at 0.1143 0.8064 0.3013
O ×8 at 0.0829 0.7942 0.7048
O ×8 at 0.0622 0.6589 0.5388
O ×8 at 0.2440 0.6059 0.9295
O ×8 at 0.8719 0.7204 0.4562
O ×8 at 0.1266 0.4582 0.7950
O ×8 at 0.7014 0.0116 0.0814
Volume 285.8 Å³ per formula unit, formation energy -1321 kcal/mol

---

Li2Fe3BiO8
Space group P4_332 (No. 212), 56 atoms in the conventional cell
Cell: a = 8.541 Å
Li ×8 at 0.0008 0.0008 0.0008
Fe ×12 at 0.1116 0.1384 0.6250
Bi ×4 at 0.1250 0.8750 0.3750
O ×24 at 0.1077 0.1193 0.3875
O ×8 at 0.1171 0.6171 0.8829
Volume 155.7 Å³ per formula unit, formation energy -527 kcal/mol
Same arrangement of atoms: Li2Co3SbO8, Li2Co3NbO8, Li2NiTi3O8, Li2Ni3BiO8


Relaxed crystal structures (±6 kJ/mol per atom)

Pa3Sb4
Space group I-43d (No. 220), 28 atoms in the conventional cell
Cell: a = 9.069 Å
Pa ×12; neighbours 8 Sb at 3.10–3.18 Å, 8 Pa at 4.24 Å
Sb ×16; neighbours 6 Pa at 3.10–3.18 Å
Volume 186.5 Å³ per formula unit, formation energy -529 kJ/mol

Sr2DySbO6
Space group P2_1/c (No. 14), 20 atoms in the conventional cell
Cell: a = 5.793 Å, b = 5.845 Å, c = 10.031 Å, β = 125.04 °
Sr ×4; neighbours 10 O at 2.52–3.31 Å
Dy ×2; neighbours 6 O at 2.23 Å
Sb ×2; neighbours 6 O at 1.98 Å
O ×4; neighbours 1 Sb at 1.98 Å, 1 Dy at 2.23 Å, 4 Sr at 2.52–3.31 Å
O ×4; neighbours 1 Sb at 1.98 Å, 1 Dy at 2.24 Å, 3 Sr at 2.54–2.89 Å
O ×4; neighbours 1 Sb at 1.98 Å, 1 Dy at 2.23 Å, 3 Sr at 2.55–2.92 Å
Volume 139.0 Å³ per formula unit, formation energy -2928 kJ/mol